## Crystal structures of KBe2B3O7 (calculated, machine-learned potential, ±2 kcal/mol)

a) P2_1, 142.3 Å³ per formula unit, relative energy 2.1 kcal/mol; a = 7.440 Å, b = 13.237 Å, c = 9.327 Å, β = 111.6 °
   K: 8 to 11 O at 2.76–3.51 Å
   Be: 4 O at 1.58–1.65 Å
   B: 3 O at 1.31–1.41 Å
   O: 1 to 2 B at 1.31–1.41 Å, 0 to 2 Be at 1.58–1.65 Å, 0 to 2 K at 2.76–3.51 Å

b) Pmn2_1, 143.7 Å³ per formula unit, relative energy 4.7 kcal/mol; a = 7.607 Å, b = 17.337 Å, c = 4.357 Å
   K: 10 to 11 O at 2.71–3.51 Å
   Be: 4 O at 1.57–1.66 Å
   B: 3 O at 1.32–1.40 Å
   O: 1 to 2 B at 1.32–1.40 Å, 0 to 2 Be at 1.57–1.66 Å, 1 to 2 K at 2.71–3.51 Å

c) C2/c, 136.5 Å³ per formula unit, relative energy 0.0 kcal/mol; a = 10.354 Å, b = 8.960 Å, c = 6.477 Å, β = 114.7 °
   K: 10 O at 2.76–3.41 Å
   Be: 4 O at 1.56–1.67 Å
   B: 3 O at 1.33–1.40 Å
   O: 1 to 2 B at 1.33–1.40 Å, 0 to 2 Be at 1.56–1.67 Å, 1 to 2 K at 2.76–3.41 Å